Relaxed crystal structures (calculated, ±1.2 kcal/mol per atom)

CdHC2N4O4
Space group P1 (No. 1), 48 atoms in the conventional cell
Cell: a = 8.266 Å, b = 10.348 Å, c = 12.009 Å, α = 87.69 °, β = 88.30 °, γ = 81.93 °
Cd ×1; neighbours 2 H at 1.68 Å, 1 Cd at 3.31 Å
Cd ×1; neighbours 1 Cd at 3.31 Å
Cd ×1; neighbours 2 H at 1.68 Å, 1 Cd at 3.33 Å
Cd ×1; neighbours 1 Cd at 3.33 Å
H ×1; neighbours 1 Cd at 1.68 Å
H ×1; neighbours 1 Cd at 1.68 Å
H ×1; neighbours 1 Cd at 1.68 Å
H ×1; neighbours 1 Cd at 1.68 Å
C ×1; neighbours 2 O at 1.16 Å
C ×1; neighbours 2 O at 1.16 Å
C ×1; neighbours 2 O at 1.16 Å
C ×1; neighbours 2 O at 1.16 Å
C ×1; neighbours 2 O at 1.16 Å
C ×1; neighbours 2 O at 1.16 Å
C ×1; neighbours 2 O at 1.16 Å
C ×1; neighbours 2 O at 1.16 Å
N ×1; neighbours 1 N at 1.10 Å
N ×1; neighbours 1 N at 1.10 Å
N ×1; neighbours 1 N at 1.10 Å
N ×1; neighbours 1 N at 1.10 Å
N ×1; neighbours 1 N at 1.10 Å
N ×1; neighbours 1 N at 1.10 Å
N ×1; neighbours 1 N at 1.10 Å
N ×1; neighbours 1 N at 1.10 Å
N ×1; neighbours 1 N at 1.10 Å
N ×1; neighbours 1 N at 1.10 Å
N ×1; neighbours 1 N at 1.10 Å
N ×1; neighbours 1 N at 1.10 Å
N ×1; neighbours 1 N at 1.10 Å
N ×1; neighbours 1 N at 1.10 Å
N ×1; neighbours 1 N at 1.10 Å
N ×1; neighbours 1 N at 1.10 Å
O ×1; neighbours 1 C at 1.16 Å
O ×1; neighbours 1 C at 1.16 Å
O ×1; neighbours 1 C at 1.16 Å
O ×1; neighbours 1 C at 1.16 Å
O ×1; neighbours 1 C at 1.16 Å
O ×1; neighbours 1 C at 1.16 Å
O ×1; neighbours 1 C at 1.16 Å
O ×1; neighbours 1 C at 1.16 Å
O ×1; neighbours 1 C at 1.16 Å
O ×1; neighbours 1 C at 1.16 Å
O ×1; neighbours 1 C at 1.16 Å
O ×1; neighbours 1 C at 1.16 Å
O ×1; neighbours 1 C at 1.16 Å
O ×1; neighbours 1 C at 1.16 Å
O ×1; neighbours 1 C at 1.16 Å
O ×1; neighbours 1 C at 1.16 Å
Volume 254.0 Å³ per formula unit, formation energy -173 kcal/mol

---

TbHo3
Space group Pm-3m (No. 221), 4 atoms in the conventional cell
Cell: a = 4.948 Å
Tb ×1; neighbours 12 Ho at 3.50 Å
Ho ×3; neighbours 4 Tb at 3.50 Å, 8 Ho at 3.50 Å
Volume 121.2 Å³ per formula unit, formation energy 3 kcal/mol

---

Cs2LiInBr6
Space group Fm-3m (No. 225), 40 atoms in the conventional cell
Cell: a = 10.745 Å
Cs ×8; neighbours 12 Br at 3.80 Å
Li ×4; neighbours 6 Br at 2.72 Å
In ×4; neighbours 6 Br at 2.65 Å
Br ×24; neighbours 1 In at 2.65 Å, 1 Li at 2.72 Å, 4 Cs at 3.80 Å
Volume 310.1 Å³ per formula unit, formation energy -376 kcal/mol


### RbLiMg14O15
Space group Pmm2 (No. 25), 31 atoms in the conventional cell
Cell: a = 4.294 Å, b = 8.676 Å, c = 8.282 Å
Rb ×1; neighbours 11 O at 2.30–3.74 Å
Li ×1; neighbours 6 O at 1.97–2.38 Å
Mg ×1; neighbours 5 O at 1.89–2.17 Å
Mg ×1; neighbours 6 O at 1.99–2.15 Å
Mg ×2; neighbours 6 O at 2.04–2.20 Å
Mg ×2; neighbours 6 O at 2.05–2.21 Å
Mg ×1; neighbours 6 O at 2.00–2.28 Å
Mg ×1; neighbours 4 O at 1.94–2.14 Å
Mg ×1; neighbours 6 O at 2.05–2.17 Å
Mg ×1; neighbours 6 O at 1.97–2.24 Å
Mg ×2; neighbours 5 O at 1.87–2.19 Å
Mg ×2; neighbours 6 O at 2.07–2.24 Å
O ×1; neighbours 5 Mg at 1.87–2.15 Å, 1 Li at 2.15 Å
O ×1; neighbours 1 Li at 1.97 Å, 5 Mg at 2.03–2.17 Å
O ×1; neighbours 5 Mg at 1.89–2.17 Å, 1 Rb at 2.85 Å
O ×2; neighbours 6 Mg at 2.06–2.28 Å, 2 Rb at 3.22 Å
O ×2; neighbours 6 Mg at 2.04–2.17 Å
O ×1; neighbours 4 Mg at 2.00–2.14 Å, 2 Li at 2.15 Å
O ×1; neighbours 6 Mg at 1.94–2.24 Å
O ×1; neighbours 6 Mg at 2.07–2.17 Å
O ×1; neighbours 4 Mg at 1.97–2.21 Å, 2 Rb at 2.30 Å
O ×2; neighbours 5 Mg at 1.99–2.24 Å, 1 Li at 2.38 Å, 1 Rb at 3.74 Å
O ×2; neighbours 5 Mg at 1.99–2.15 Å, 1 Rb at 2.48 Å
Volume 308.6 Å³ per formula unit, formation energy -1969 kcal/mol

### ZnMo2O4
Space group Cm (No. 8), 84 atoms in the conventional cell
Cell: a = 10.797 Å, b = 5.880 Å, c = 15.357 Å, β = 91.34 °
Zn ×2; neighbours 4 O at 1.93–1.97 Å
Zn ×2; neighbours 6 O at 2.04–2.19 Å
Zn ×2; neighbours 6 O at 2.01–2.14 Å
Zn ×2; neighbours 6 O at 2.05–2.11 Å
Zn ×2; neighbours 5 O at 1.98–2.14 Å
Zn ×2; neighbours 6 O at 2.05–2.27 Å
Mo ×4; neighbours 6 O at 2.03–2.20 Å, 2 Mo at 2.47–2.53 Å
Mo ×2; neighbours 3 O at 1.92–2.03 Å, 1 Mo at 2.22 Å
Mo ×2; neighbours 6 O at 2.01–2.13 Å, 2 Mo at 2.47 Å
Mo ×4; neighbours 6 O at 2.08–2.21 Å, 1 Mo at 2.56 Å
Mo ×2; neighbours 3 O at 1.92–1.99 Å, 1 Mo at 2.24 Å
Mo ×4; neighbours 6 O at 2.03–2.23 Å, 1 Mo at 2.48 Å
Mo ×2; neighbours 4 O at 1.92–1.94 Å
Mo ×2; neighbours 3 O at 1.95 Å, 1 Mo at 2.22 Å
Mo ×2; neighbours 4 O at 1.96–2.75 Å, 1 Mo at 2.24 Å
O ×4; neighbours 2 Zn at 1.94–2.07 Å, 2 Mo at 2.03 Å
O ×2; neighbours 2 Mo at 2.03 Å, 1 Zn at 2.09 Å
O ×2; neighbours 1 Zn at 1.97 Å, 3 Mo at 2.01–2.05 Å
O ×4; neighbours 2 Mo at 1.92–2.14 Å, 2 Zn at 2.04–2.14 Å
O ×2; neighbours 3 Mo at 1.93–2.20 Å, 1 Zn at 2.19 Å
O ×2; neighbours 1 Zn at 1.98 Å, 2 Mo at 2.09 Å
O ×4; neighbours 2 Mo at 1.94–2.11 Å, 2 Zn at 2.08–2.14 Å
O ×2; neighbours 1 Zn at 2.01 Å, 3 Mo at 2.07–2.75 Å
O ×2; neighbours 3 Mo at 2.03–2.21 Å, 1 Zn at 2.08 Å
O ×4; neighbours 2 Mo at 1.92–2.11 Å, 2 Zn at 2.05–2.09 Å
O ×2; neighbours 3 Mo at 1.96–2.08 Å, 1 Zn at 2.11 Å
O ×4; neighbours 2 Mo at 1.95–2.13 Å, 2 Zn at 2.05–2.08 Å
O ×2; neighbours 2 Zn at 1.93–2.06 Å, 2 Mo at 2.16 Å
O ×2; neighbours 3 Mo at 1.92–2.10 Å
O ×2; neighbours 3 Mo at 1.99–2.23 Å, 1 Zn at 2.06 Å
O ×2; neighbours 4 Mo at 1.98–2.13 Å
O ×4; neighbours 3 Mo at 1.96–2.13 Å, 1 Zn at 2.27 Å
O ×2; neighbours 2 Mo at 2.03 Å, 1 Zn at 2.05 Å
Volume 81.2 Å³ per formula unit, formation energy -257 kcal/mol

### Ta2Co3Si
Space group P6_3/mmc (No. 194), 12 atoms in the conventional cell
Cell: a = 4.826 Å, c = 7.554 Å
Ta ×4; neighbours 9 Co at 2.71–2.81 Å, 3 Si at 2.82 Å, 4 Ta at 2.88–2.93 Å
Co ×6; neighbours 2 Si at 2.36 Å, 4 Co at 2.38–2.45 Å, 6 Ta at 2.71–2.81 Å
Si ×2; neighbours 6 Co at 2.36 Å, 6 Ta at 2.82 Å
Volume 76.2 Å³ per formula unit, formation energy -70 kcal/mol

### IrN
Space group Pm-3m (No. 221), 6 atoms in the conventional cell
Cell: a = 4.057 Å
Ir ×3; neighbours 4 N at 2.03 Å
N ×3; neighbours 4 Ir at 2.03 Å
Volume 22.3 Å³ per formula unit, formation energy 49 kcal/mol

### Sc2TiO5
Space group Cmc2_1 (No. 36), 32 atoms in the conventional cell
Cell: a = 3.847 Å, b = 10.099 Å, c = 10.197 Å
Sc ×4; neighbours 6 O at 1.99–2.24 Å
Sc ×4; neighbours 6 O at 2.03–2.19 Å
Ti ×4; neighbours 6 O at 1.82–2.13 Å
O ×4; neighbours 1 Ti at 1.88 Å, 2 Sc at 1.99–2.03 Å
O ×4; neighbours 2 Ti at 2.00 Å, 2 Sc at 2.19–2.24 Å
O ×4; neighbours 3 Sc at 2.07–2.19 Å, 1 Ti at 2.10 Å
O ×4; neighbours 3 Sc at 2.02–2.15 Å, 1 Ti at 2.13 Å
O ×4; neighbours 1 Ti at 1.82 Å, 2 Sc at 2.08–2.13 Å
Volume 99.0 Å³ per formula unit, formation energy -686 kcal/mol

### Ba5Co4PtClO13
Space group P6_3mc (No. 186), 48 atoms in the conventional cell
Cell: a = 5.676 Å, c = 24.661 Å
Ba ×2; neighbours 9 O at 2.62–2.88 Å, 1 Cl at 3.00 Å
Ba ×2; neighbours 9 O at 2.68–2.91 Å, 1 Cl at 2.99 Å
Ba ×2; neighbours 9 O at 2.89–3.28 Å, 3 Cl at 3.28 Å
Ba ×2; neighbours 12 O at 2.84–3.16 Å
Ba ×2; neighbours 12 O at 2.81–3.40 Å
Co ×2; neighbours 4 O at 1.80–1.82 Å
Co ×2; neighbours 4 O at 1.79–1.82 Å
Co ×2; neighbours 6 O at 1.92 Å, 1 Co at 2.47 Å
Co ×2; neighbours 6 O at 1.89–1.94 Å, 1 Co at 2.47 Å
Pt ×2; neighbours 6 O at 2.00–2.02 Å
Cl ×2; neighbours 5 Ba at 2.99–3.28 Å
O ×6; neighbours 2 Co at 1.82–1.93 Å, 4 Ba at 2.88–3.16 Å
O ×6; neighbours 1 Co at 1.82 Å, 1 Pt at 2.02 Å, 4 Ba at 2.90–3.40 Å
O ×6; neighbours 2 Co at 1.89–1.92 Å, 4 Ba at 2.62–2.86 Å
O ×6; neighbours 1 Co at 1.94 Å, 1 Pt at 2.00 Å, 4 Ba at 2.68–2.86 Å
O ×2; neighbours 2 Co at 1.79 Å, 3 Ba at 3.28 Å
Volume 344.1 Å³ per formula unit, formation energy -1128 kcal/mol